## Crystal structure (computed, ±0.05 eV per atom)

La2IrZn
Space group Fm-3m (No. 225), 16 atoms in the conventional cell
Cell: a = 7.283 Å
La ×8 at 0.7500 0.7500 0.7500; neighbours 4 Zn at 3.15 Å, 4 Ir at 3.15 Å, 18 La at 3.64–5.15 Å
Zn ×4 at 0.0000 0.0000 0.5000; neighbours 8 La at 3.15 Å
Ir ×4 at 0.0000 0.0000 0.0000; neighbours 8 La at 3.15 Å
Volume 96.6 Å³ per formula unit, formation energy -1.56 eV per formula unit